# Reaction energies between solids at 0 K (calculated, from a machine-learned potential)

2 LiCl + MgBr2 ⟶ 2 LiBr + MgCl2   -1 ± 5 kJ/mol
Ga2S3 + Y2Te3 ⟶ Ga2Te3 + Y2S3   -143 ± 30 kJ/mol
3 ZnF2 + 2 GaCl3 ⟶ 3 ZnCl2 + 2 GaF3   -169 ± 12 kJ/mol
GaI3 + LuN ⟶ GaN + LuI3   -78 ± 20 kJ/mol

---

6 KF + La2S3 → 3 K2S + 2 LaF3   0.75 ± 0.4 eV
3 Li2S + 2 NdBr3 → 6 LiBr + Nd2S3   -2.19 ± 0.4 eV
K2Te + BaBr2 → 2 KBr + BaTe   -0.92 ± 0.18 eV
3 Li2O + 2 ScI3 → 6 LiI + Sc2O3   -7.77 ± 0.3 eV